Isostructural LiMS2O8, M = Pr, Sm, Dy and Lu, P-4n2 (No. 118) (computed, machine-learned potential, ±0.7 kcal/mol per atom)

compound: LiPrS2O8, LiSmS2O8, LiDyS2O8, LiLuS2O8
a (Å): 7.626, 7.548, 7.456, 7.366
c (Å): 6.143, 6.028, 5.891, 5.753
M–O distance (Å): 2.45, 2.41, 2.36, 2.31
formation energy from the elements (kcal/mol): -603, -603, -606, -600


Mixtures of solids and their lowest-energy products at 0 K

Li2S + 11 CoS = Co9S8 + 2 LiCoS2   −201 ± 60 kJ/mol
Al2Se3 + As2Se3: no products of lower energy found
AlI3 + CrI3: no products of lower energy found
3 CdO + 2 Gd = 3 Cd + Gd2O3   −1069 ± 15 kJ/mol


Numbers of S neighbours of Li, 1246 sites with S alone

| neighbours | share |
| --- | --- |
| 4 | 74% |
| 5 | 9% |
| 6 | 16% |
| other | 1% |